## Relaxed crystal structures (computed, ±0.05 eV/atom)

### NaCaAu2
Space group Fm-3m (No. 225), 16 atoms in the conventional cell
Cell: a = 7.041 Å
Na ×4 at 0.0000 0.0000 0.5000; neighbours 8 Au at 3.05 Å, 6 Ca at 3.52 Å
Ca ×4 at 0.0000 0.0000 0.0000; neighbours 8 Au at 3.05 Å, 6 Na at 3.52 Å
Au ×8 at 0.2500 0.2500 0.2500; neighbours 4 Ca at 3.05 Å, 4 Na at 3.05 Å
Volume 87.3 Å³ per formula unit, formation energy -0.419 eV/atom

### BaZr2SnO6
Space group C2 (No. 5), 80 atoms in the conventional cell
Cell: a = 11.815 Å, b = 11.813 Å, c = 8.355 Å, β = 90.07 °
Ba ×4 at 0.2512 0.2502 0.2471; neighbours 12 O at 2.74–3.15 Å
Ba ×4 at 0.5026 0.0010 0.7454; neighbours 12 O at 2.76–3.16 Å
Zr ×4 at 0.7450 0.0027 0.0125; neighbours 6 O at 2.00–2.23 Å
Zr ×2 at 0.5000 0.7527 0.0000; neighbours 6 O at 2.08–2.16 Å
Zr ×4 at 0.7542 0.0091 0.4861; neighbours 6 O at 1.99–2.22 Å
Zr ×2 at 0.5000 0.7437 0.5000; neighbours 6 O at 2.05–2.16 Å
Zr ×2 at 0.5000 0.2492 0.0000; neighbours 6 O at 2.09–2.11 Å
Zr ×2 at 0.5000 0.2513 0.5000; neighbours 6 O at 2.09–2.15 Å
Sn ×4 at 0.9548 0.9957 0.7935; neighbours 3 O at 2.20–2.29 Å
Sn ×4 at 0.7441 0.7960 0.7065; neighbours 4 O at 2.20–2.89 Å
O ×4 at 0.8809 0.1159 0.9658; neighbours 2 Zr at 2.13–2.16 Å, 1 Sn at 2.20 Å, 1 Ba at 2.85 Å
O ×4 at 0.6265 0.8749 0.9884; neighbours 2 Zr at 2.07 Å, 1 Sn at 2.89 Å, 3 Ba at 2.91–3.08 Å
O ×4 at 0.8695 0.1300 0.5176; neighbours 2 Zr at 1.99–2.05 Å, 1 Ba at 2.81 Å
O ×4 at 0.6298 0.8715 0.5280; neighbours 2 Zr at 2.16–2.22 Å, 1 Sn at 2.20 Å, 3 Ba at 2.81–3.16 Å
O ×4 at 0.1179 0.8832 0.0148; neighbours 2 Zr at 2.11–2.16 Å, 1 Sn at 2.25 Å, 1 Ba at 3.11 Å
O ×4 at 0.3756 0.1221 0.0169; neighbours 2 Zr at 2.02–2.11 Å, 3 Ba at 2.84–3.07 Å
O ×4 at 0.6413 0.3580 0.4867; neighbours 2 Zr at 2.09–2.18 Å, 1 Sn at 2.23 Å, 1 Ba at 2.86 Å
O ×4 at 0.3795 0.1146 0.4893; neighbours 2 Zr at 2.02–2.15 Å, 3 Ba at 2.76–2.99 Å
O ×4 at 0.7640 0.9836 0.7483; neighbours 2 Zr at 2.21–2.23 Å, 2 Sn at 2.26–2.29 Å, 2 Ba at 3.10–3.15 Å
O ×4 at 0.4899 0.7638 0.7493; neighbours 2 Zr at 2.10 Å, 2 Ba at 2.81–2.85 Å
O ×4 at 0.7364 0.9817 0.2500; neighbours 2 Zr at 2.00 Å, 2 Ba at 2.74–2.83 Å
O ×4 at 0.5067 0.2462 0.7495; neighbours 2 Zr at 2.09 Å, 2 Ba at 2.86–2.90 Å
Volume 145.8 Å³ per formula unit, formation energy -3.186 eV/atom

### ZrMo2
Space group Fd-3m (No. 227), 24 atoms in the conventional cell, origin choice 2
Cell: a = 7.569 Å
Zr ×8 at 0.3750 0.3750 0.3750; neighbours 12 Mo at 3.14 Å, 4 Zr at 3.28 Å
Mo ×16 at 0.0000 0.7500 0.7500; neighbours 6 Mo at 2.68 Å, 6 Zr at 3.14 Å
Volume 54.2 Å³ per formula unit, formation energy -0.127 eV/atom